## Crystal structures (calculated, ±1.2 kcal/mol per atom)

### PtGa5
Space group P2_1/m (No. 11), 48 atoms in the conventional cell
Cell: a = 6.368 Å, b = 15.786 Å, c = 8.779 Å, β = 110.21 °
Ga ×4 at 0.3121 0.3350 0.0809; neighbours 1 Pt at 2.52 Å, 7 Ga at 2.56–2.88 Å
Ga ×4 at 0.2995 0.3363 0.5742; neighbours 1 Pt at 2.55 Å, 6 Ga at 2.60–2.92 Å
Ga ×4 at 0.0717 0.3318 0.7745; neighbours 8 Ga at 2.58–2.86 Å, 1 Pt at 2.58 Å
Ga ×4 at 0.0742 0.3323 0.2641; neighbours 8 Ga at 2.56–2.87 Å, 1 Pt at 2.57 Å
Ga ×4 at 0.5511 0.5567 0.6394; neighbours 3 Pt at 2.53–2.70 Å, 7 Ga at 2.68–2.99 Å
Ga ×4 at 0.4442 0.4401 0.8629; neighbours 3 Pt at 2.56–2.69 Å, 7 Ga at 2.74–2.97 Å
Ga ×4 at 0.7796 0.3286 0.4454; neighbours 4 Ga at 2.48–2.85 Å, 2 Pt at 2.57 Å
Ga ×4 at 0.9994 0.4992 0.6429; neighbours 5 Ga at 2.51–2.99 Å, 2 Pt at 2.56 Å
Ga ×4 at 0.9029 0.4312 0.9747; neighbours 5 Ga at 2.46–2.88 Å, 2 Pt at 2.57 Å
Ga ×2 at 0.6830 0.2500 0.0619; neighbours 5 Ga at 2.50–2.83 Å, 2 Pt at 2.63 Å
Ga ×2 at 0.6746 0.2500 0.7756; neighbours 5 Ga at 2.50–2.84 Å, 2 Pt at 2.62 Å
Pt ×4 at 0.6853 0.4048 0.6720; neighbours 9 Ga at 2.53–2.70 Å
Pt ×4 at 0.6910 0.4057 0.1716; neighbours 9 Ga at 2.52–2.69 Å
Volume 103.5 Å³ per formula unit, formation energy -48 kcal/mol

---

### PtGa3
Space group Fm-3m (No. 225), 16 atoms in the conventional cell
Cell: a = 6.350 Å
Ga ×8 at 0.2500 0.2500 0.2500; neighbours 4 Pt at 2.75 Å, 4 Ga at 2.75 Å
Ga ×4 at 0.0000 0.0000 0.5000; neighbours 8 Ga at 2.75 Å, 6 Pt at 3.17 Å
Pt ×4 at 0.0000 0.0000 0.0000; neighbours 14 Ga at 2.75–3.17 Å
Volume 64.0 Å³ per formula unit, formation energy -13 kcal/mol

---

### Pt3Ga7
Space group Im-3m (No. 229), 40 atoms in the conventional cell
Cell: a = 8.743 Å
Ga ×12 at 0.0000 0.5000 0.2500; neighbours 4 Pt at 2.59 Å
Ga ×16 at 0.6640 0.6640 0.3360; neighbours 3 Pt at 2.55 Å, 4 Ga at 2.61–2.87 Å
Pt ×12 at 0.5000 0.5000 0.1583; neighbours 8 Ga at 2.55–2.59 Å, 1 Pt at 2.77 Å
Volume 167.1 Å³ per formula unit, formation energy -132 kcal/mol

---

### Pt5Ga3
Space group Cmmm (No. 65), 16 atoms in the conventional cell
Cell: a = 7.355 Å, b = 8.031 Å, c = 3.946 Å
Ga ×2 at 0.5000 0.0000 0.5000; neighbours 8 Pt at 2.50–2.72 Å, 4 Ga at 3.03 Å
Ga ×4 at 0.0000 0.7865 0.0000; neighbours 10 Pt at 2.61–2.77 Å, 2 Ga at 3.03 Å
Pt ×2 at 0.0000 0.0000 0.5000; neighbours 4 Ga at 2.61 Å, 8 Pt at 2.72–2.91 Å
Pt ×4 at 0.7500 0.2500 0.5000; neighbours 6 Ga at 2.71 Å, 6 Pt at 2.72–2.83 Å
Pt ×4 at 0.7086 0.0000 0.0000; neighbours 6 Ga at 2.50–2.77 Å, 7 Pt at 2.83–3.07 Å
Volume 116.5 Å³ per formula unit, formation energy -112 kcal/mol

---

### Pt3Ga
Space group P4/mbm (No. 127), 16 atoms in the conventional cell
Cell: a = 5.452 Å, c = 7.882 Å
Ga ×4 at 0.0000 0.5000 0.7654; neighbours 12 Pt at 2.55–3.18 Å
Pt ×4 at 0.2438 0.2562 0.0000; neighbours 4 Ga at 2.64–2.71 Å, 8 Pt at 2.73–2.79 Å
Pt ×4 at 0.8107 0.3107 0.5000; neighbours 4 Ga at 2.55–3.18 Å, 9 Pt at 2.77–2.92 Å
Pt ×4 at 0.5000 0.5000 0.7449; neighbours 4 Ga at 2.73 Å, 8 Pt at 2.77–2.79 Å
Volume 58.6 Å³ per formula unit, formation energy -44 kcal/mol

---

### RuPtGa2
Space group Fm-3m (No. 225), 16 atoms in the conventional cell
Cell: a = 6.051 Å
Ga ×8 at 0.7500 0.7500 0.7500; neighbours 4 Ru at 2.62 Å, 4 Pt at 2.62 Å, 6 Ga at 3.03 Å
Ru ×4 at 0.5000 0.0000 0.0000; neighbours 8 Ga at 2.62 Å, 6 Pt at 3.03 Å
Pt ×4 at 0.0000 0.5000 0.5000; neighbours 8 Ga at 2.62 Å, 6 Ru at 3.03 Å
Volume 55.4 Å³ per formula unit, formation energy -47 kcal/mol

---

### ScPtGa
Space group Pnma (No. 62), 12 atoms in the conventional cell
Cell: a = 6.289 Å, b = 4.323 Å, c = 7.487 Å
Sc ×4 at 0.0083 0.2500 0.7100; neighbours 6 Pt at 2.78–3.24 Å, 6 Ga at 2.95–3.04 Å, 4 Sc at 3.20–3.82 Å
Ga ×4 at 0.1898 0.2500 0.0789; neighbours 4 Pt at 2.51–2.66 Å, 6 Sc at 2.95–3.04 Å
Pt ×4 at 0.2666 0.2500 0.4084; neighbours 4 Ga at 2.51–2.66 Å, 6 Sc at 2.78–3.24 Å
Volume 50.9 Å³ per formula unit, formation energy -76 kcal/mol

---

### Tb4PtGa12
Space group Im-3m (No. 229), 34 atoms in the conventional cell
Cell: a = 8.535 Å
Tb ×8 at 0.7500 0.7500 0.2500; neighbours 12 Ga at 3.02–3.04 Å, 2 Pt at 3.70 Å, 6 Tb at 4.27 Å
Ga ×12 at 0.5000 0.5000 0.7962; neighbours 1 Pt at 2.53 Å, 4 Ga at 2.75 Å, 4 Tb at 3.04 Å
Ga ×12 at 0.5000 0.7500 0.0000; neighbours 8 Ga at 2.75–3.02 Å, 4 Tb at 3.02 Å
Pt ×2 at 0.5000 0.5000 0.5000; neighbours 6 Ga at 2.53 Å, 8 Tb at 3.70 Å
Volume 310.8 Å³ per formula unit, formation energy -285 kcal/mol